MgSm2Se4 polymorphs (calculated, from a machine-learned potential, ±5 kJ/mol)

a) Pnma, 188.9 Å³ per formula unit, relative energy 47.0 kJ/mol; a = 13.278 Å, b = 4.045 Å, c = 14.072 Å
   Sm: 6 Se at 2.80–2.99 Å
   Mg: 5 Se at 2.64–2.74 Å
   Se: 0 to 3 Mg at 2.64–2.74 Å, 2 to 4 Sm at 2.80–2.99 Å

b) I-42d, 163.3 Å³ per formula unit, relative energy 25.3 kJ/mol; a = 8.523 Å, c = 8.993 Å
   Sm: 8 Se at 2.85–3.19 Å
   Mg: 4 Se at 2.72 Å
   Se: 1 Mg at 2.72 Å, 4 Sm at 2.85–3.19 Å

c) Pca2_1, 176.9 Å³ per formula unit, relative energy 0.0 kJ/mol; a = 13.308 Å, b = 7.954 Å, c = 13.367 Å
   Sm: 6 to 7 Se at 2.81–3.14 Å
   Mg: 6 Se at 2.64–2.87 Å
   Se: 1 to 2 Mg at 2.64–2.87 Å, 3 to 4 Sm at 2.81–3.14 Å

Lowest-energy products of mixtures of solids, 0 K

Sm2Se3 + Tb ⟶ 2 SmSe + TbSe   -218 ± 20 kJ/mol
WBr6 + 2 Ce ⟶ W + 2 CeBr3   -1433 ± 17 kJ/mol
2 ZrBr4 + Co ⟶ CoBr2 + 2 ZrBr3   -17 ± 20 kJ/mol
3 P2Se5 + 10 Sc ⟶ 6 P + 5 Sc2Se3   -4674 ± 110 kJ/mol
AsI3 + NiI2: no products of lower energy found
2 AlBr3 + 3 Sr ⟶ 2 Al + 3 SrBr2   -1136 ± 20 kJ/mol
USe3 + MgSe: no products of lower energy found
PbS + 2 Rb ⟶ Pb + Rb2S   -255 ± 13 kJ/mol

Sm2Se3 + ReSe2: no products of lower energy found
EuF3 + XeF6: no products of lower energy found
3 Sb2O3 + 2 Tc2O7 = 3 Sb2O5 + 4 TcO2   -6.06 ± 0.5 eV
2 SnO2 + Sm2O3 = Sm2Sn2O7   -1.27 ± 0.18 eV
9 TlCl + 3 FeCl3 = 2 FeCl2 + 3 Tl2Cl3 + Tl3FeCl5   -0.60 ± 0.2 eV
SnBr4 + CaBr2: no products of lower energy found

Sm2Se3O20 polymorphs (±16 kJ/mol)

1) P-1, 396.0 Å³ per formula unit, relative energy 0.0 kJ/mol; a = 6.395 Å, b = 6.577 Å, c = 21.745 Å, α = 86.0 °, β = 81.8 °, γ = 61.0 °
   Sm: 8 O at 2.27–3.21 Å
   Se: 4 O at 1.62–1.65 Å
   O: 0 to 1 Se at 1.62–1.65 Å, 0 to 1 Sm at 2.27–3.21 Å, 0 to 1 O at 1.20 Å
2) P-1, 337.9 Å³ per formula unit, relative energy 37.9 kJ/mol; a = 5.467 Å, b = 6.732 Å, c = 20.043 Å, α = 90.5 °, β = 96.9 °, γ = 112.4 °
   Sm: 8 to 9 O at 2.24–3.13 Å
   Se: 4 O at 1.63–1.65 Å
   O: 0 to 1 O at 1.20 Å, 0 to 1 Sm at 2.24–3.13 Å, 0 to 1 Se at 1.63–1.65 Å

Lowest-energy products of mixtures of solids, 0 K

25 Sm2Se3 + 12 Np2Se5 -> 8 Np3Se5 + 5 Sm10Se19   -1.95 ± 1.2 eV
GeTe + La2Te3 -> Ge + 2 LaTe2   -0.35 ± 0.3 eV

Crystal structures (±0.7 kcal/mol per atom)

### Sm3Se4
Space group I-43d (No. 220), 28 atoms in the conventional cell
Cell: a = 8.783 Å
Sm ×12; neighbours 8 Se at 2.95–3.13 Å
Se ×16; neighbours 6 Sm at 2.95–3.13 Å
Volume 169.4 Å³ per formula unit, formation energy -364 kcal/mol
Same arrangement of atoms: Ce3S4, Pr3S4, Nd3Se4, Sm3S4

---

### ZnFe4O8
Space group Cm (No. 8), 26 atoms in the conventional cell
Cell: a = 14.093 Å, b = 2.908 Å, c = 9.100 Å, β = 129.78 °
Zn ×2; neighbours 5 O at 2.03–2.19 Å
Fe ×2; neighbours 6 O at 1.90–2.23 Å
Fe ×2; neighbours 6 O at 1.86–2.28 Å
Fe ×2; neighbours 6 O at 1.81–1.90 Å
Fe ×2; neighbours 6 O at 1.92–2.08 Å
O ×2; neighbours 3 Fe at 1.81–1.92 Å
O ×2; neighbours 3 Fe at 1.90–1.95 Å
O ×2; neighbours 3 Fe at 1.86–1.95 Å
O ×2; neighbours 3 Fe at 1.94–1.96 Å, 1 Zn at 2.19 Å
O ×2; neighbours 3 Fe at 1.90–2.04 Å
O ×2; neighbours 3 Fe at 1.90–2.28 Å, 2 Zn at 2.04 Å
O ×2; neighbours 2 Zn at 2.03 Å, 3 Fe at 2.08–2.23 Å
O ×2; neighbours 3 Fe at 1.90–1.97 Å
Volume 143.3 Å³ per formula unit, formation energy -425 kcal/mol